## Crystal structures (computed, from a machine-learned potential, ±0.05 eV/atom)

CaCrF5
Space group C2/c (No. 15), 28 atoms in the conventional cell
Cell: a = 8.937 Å, b = 6.437 Å, c = 7.505 Å, β = 114.94 °
Ca ×4 at 0.0000 0.4559 0.2500
Cr ×4 at 0.5000 0.5000 0.0000
F ×8 at 0.2705 0.4789 0.3817
F ×4 at 0.0000 0.0737 0.2500
F ×8 at 0.0118 0.2928 0.9715
Volume 97.9 Å³ per formula unit, formation energy -3.522 eV/atom

Os4PtH2C15O15
Space group P2_1/c (No. 14), 148 atoms in the conventional cell
Cell: a = 13.100 Å, b = 8.762 Å, c = 19.659 Å, β = 90.57 °
H ×4 at 0.6331 0.3481 0.6944
H ×4 at 0.8140 0.2494 0.6923
Os ×4 at 0.6540 0.4973 0.6332
Os ×4 at 0.8630 0.3916 0.6347
Os ×4 at 0.7379 0.3453 0.7557
Os ×4 at 0.7143 0.2557 0.5416
Pt ×4 at 0.8008 0.6272 0.7199
C ×4 at 0.8090 0.7003 0.8109
C ×4 at 0.8360 0.8042 0.6672
C ×4 at 0.5933 0.6477 0.6915
C ×4 at 0.6826 0.6440 0.5642
C ×4 at 0.5245 0.4422 0.5965
C ×4 at 0.9716 0.4544 0.6946
C ×4 at 0.9102 0.5362 0.5698
C ×4 at 0.9391 0.2249 0.5984
C ×4 at 0.6898 0.1432 0.7768
C ×4 at 0.8496 0.3266 0.8181
C ×4 at 0.6519 0.4448 0.8200
C ×4 at 0.6638 0.1159 0.6112
C ×4 at 0.7684 0.4002 0.4752
C ×4 at 0.7885 0.0924 0.4995
C ×4 at 0.5925 0.2267 0.4892
O ×4 at 0.8115 0.7456 0.8651
O ×4 at 0.8525 0.9086 0.6348
O ×4 at 0.5459 0.7341 0.7217
O ×4 at 0.7019 0.7351 0.5247
O ×4 at 0.4444 0.4171 0.5752
O ×4 at 0.0446 0.4827 0.7251
O ×4 at 0.9409 0.6275 0.5337
O ×4 at 0.9891 0.1282 0.5786
O ×4 at 0.6625 0.0254 0.7935
O ×4 at 0.9175 0.3127 0.8545
O ×4 at 0.6016 0.5082 0.8578
O ×4 at 0.6314 0.0262 0.6469
O ×4 at 0.8008 0.4752 0.4333
O ×4 at 0.8299 0.9939 0.4738
O ×4 at 0.5203 0.2088 0.4569
Volume 564.1 Å³ per formula unit, formation energy -0.645 eV/atom

LiCr2P3O12
Space group C2/m (No. 12), 72 atoms in the conventional cell
Cell: a = 7.743 Å, b = 5.137 Å, c = 20.580 Å, β = 95.65 °
Li ×4 at 0.9840 0.0000 0.3521
Cr ×4 at 0.0408 0.0000 0.1528
Cr ×2 at 0.0000 0.0000 0.0000
Cr ×2 at 0.0000 0.0000 0.5000
P ×4 at 0.2939 0.0000 0.7765
P ×4 at 0.3360 0.0000 0.4246
P ×4 at 0.6299 0.0000 0.9266
O ×4 at 0.2496 0.0000 0.0115
O ×8 at 0.4898 0.2464 0.0743
O ×8 at 0.5468 0.7552 0.5666
O ×8 at 0.4129 0.2403 0.7877
O ×4 at 0.2266 0.0000 0.3620
O ×4 at 0.2758 0.0000 0.1344
O ×4 at 0.1840 0.0000 0.8381
O ×4 at 0.1893 0.0000 0.7135
O ×4 at 0.7742 0.0000 0.5145
Volume 203.7 Å³ per formula unit, formation energy -2.261 eV/atom